Crystal structures (calculated, ±1.2 kcal/mol per atom)

### Sr3La7Mn8Fe2O30
Space group P1 (No. 1), 50 atoms in the conventional cell
Cell: a = 5.446 Å, b = 9.486 Å, c = 12.161 Å, α = 75.59 °, β = 77.77 °, γ = 73.63 °
Sr ×1 at 0.1989 0.1508 0.4493; neighbours 12 O at 2.51–3.04 Å
Sr ×1 at 0.8028 0.3492 0.0491; neighbours 12 O at 2.51–3.03 Å
Sr ×1 at 0.5983 0.9515 0.8503; neighbours 12 O at 2.54–3.00 Å
La ×1 at 0.3970 0.5490 0.6521; neighbours 12 O at 2.46–3.09 Å
La ×1 at 0.4012 0.0539 0.1481; neighbours 12 O at 2.45–3.09 Å
La ×1 at 0.0014 0.7505 0.2489; neighbours 12 O at 2.44–2.99 Å
La ×1 at 0.9989 0.2453 0.7522; neighbours 12 O at 2.45–3.09 Å
La ×1 at 0.6059 0.4436 0.3476; neighbours 12 O at 2.45–3.10 Å
La ×1 at 0.1993 0.6501 0.9506; neighbours 12 O at 2.47–3.01 Å
La ×1 at 0.7953 0.8551 0.5521; neighbours 12 O at 2.44–3.16 Å
Mn ×1 at 0.0016 0.0000 0.9993; neighbours 6 O at 1.94–1.97 Å
Mn ×1 at 0.5973 0.1997 0.6008; neighbours 6 O at 1.91–1.96 Å
Mn ×1 at 0.2007 0.3986 0.1995; neighbours 6 O at 1.90–2.00 Å
Mn ×1 at 0.7978 0.6012 0.8011; neighbours 6 O at 1.91–1.95 Å
Mn ×1 at 0.7981 0.0994 0.3001; neighbours 6 O at 1.90–1.94 Å
Mn ×1 at 0.4011 0.2991 0.9009; neighbours 6 O at 1.93–1.98 Å
Mn ×1 at 0.5995 0.7012 0.0987; neighbours 6 O at 1.91–1.93 Å
Mn ×1 at 0.1969 0.9011 0.7013; neighbours 6 O at 1.90–1.99 Å
Fe ×1 at 0.4017 0.8010 0.4000; neighbours 6 O at 1.97–2.00 Å
Fe ×1 at 0.0033 0.4992 0.4986; neighbours 6 O at 1.96–2.01 Å
O ×1 at 0.4404 0.0335 0.6403; neighbours 2 Mn at 1.91–1.99 Å, 2 La at 2.44–2.99 Å, 2 Sr at 2.73–2.75 Å
O ×1 at 0.0358 0.2248 0.2417; neighbours 2 Mn at 1.91–2.00 Å, 2 La at 2.45–2.96 Å, 2 Sr at 2.72–2.74 Å
O ×1 at 0.9170 0.0631 0.6334; neighbours 2 Mn at 1.91–1.99 Å, 2 Sr at 2.53–2.97 Å, 2 La at 2.69–2.70 Å
O ×1 at 0.9095 0.0195 0.1609; neighbours 2 Mn at 1.94–1.96 Å, 3 La at 2.46–2.76 Å, 1 Sr at 3.03 Å
O ×1 at 0.6902 0.1780 0.4403; neighbours 2 Mn at 1.94–1.96 Å, 2 La at 2.45–2.97 Å, 2 Sr at 2.73 Å
O ×1 at 0.6360 0.4340 0.8355; neighbours 2 Mn at 1.94–1.97 Å, 3 La at 2.49–3.01 Å, 1 Sr at 2.79 Å
O ×1 at 0.5336 0.2555 0.2333; neighbours 2 Mn at 1.90–1.99 Å, 2 Sr at 2.51–2.98 Å, 2 La at 2.67–2.71 Å
O ×1 at 0.6765 0.1423 0.9685; neighbours 2 Mn at 1.94 Å, 2 La at 2.48–2.95 Å, 2 Sr at 2.70–2.74 Å
O ×1 at 0.5087 0.2295 0.7569; neighbours 2 Mn at 1.93 Å, 1 Sr at 2.55 Å, 3 La at 2.70–2.92 Å
O ×1 at 0.2880 0.3810 0.0422; neighbours 2 Mn at 1.91–1.97 Å, 2 La at 2.47–2.99 Å, 2 Sr at 2.72–2.75 Å
O ×1 at 0.2587 0.6228 0.4408; neighbours 2 Fe at 1.97 Å, 4 La at 2.45–3.16 Å
O ×1 at 0.1248 0.4601 0.8310; neighbours 2 Mn at 1.95–1.98 Å, 3 La at 2.46–2.75 Å, 1 Sr at 2.98 Å
O ×1 at 0.2691 0.3374 0.5748; neighbours 1 Mn at 1.93 Å, 1 Fe at 1.98 Å, 3 La at 2.45–3.09 Å, 1 Sr at 2.75 Å
O ×1 at 0.1741 0.1639 0.9580; neighbours 2 Mn at 1.93 Å, 2 Sr at 2.53–2.92 Å, 2 La at 2.69–2.72 Å
O ×1 at 0.1091 0.4255 0.3540; neighbours 1 Mn at 1.90 Å, 1 Fe at 1.97 Å, 1 Sr at 2.53 Å, 3 La at 2.71–2.97 Å
O ×1 at 0.8874 0.5830 0.6423; neighbours 1 Mn at 1.93 Å, 1 Fe at 2.01 Å, 4 La at 2.49–3.09 Å
O ×1 at 0.8396 0.8282 0.0436; neighbours 2 Mn at 1.93–1.97 Å, 3 La at 2.47–3.01 Å, 1 Sr at 2.77 Å
O ×1 at 0.7390 0.6664 0.4301; neighbours 2 Fe at 1.96 Å, 4 La at 2.44–3.09 Å
O ×1 at 0.8681 0.5480 0.1703; neighbours 2 Mn at 1.93–2.00 Å, 3 La at 2.47–3.00 Å, 1 Sr at 2.80 Å
O ×1 at 0.7500 0.3709 0.5586; neighbours 1 Mn at 1.94 Å, 1 Fe at 2.00 Å, 3 La at 2.46–2.80 Å, 1 Sr at 3.04 Å
O ×1 at 0.7074 0.6241 0.9590; neighbours 2 Mn at 1.93 Å, 2 Sr at 2.51–3.00 Å, 2 La at 2.73 Å
O ×1 at 0.4908 0.7825 0.2352; neighbours 1 Mn at 1.91 Å, 1 Fe at 2.00 Å, 4 La at 2.48–3.10 Å
O ×1 at 0.3230 0.8541 0.0349; neighbours 2 Mn at 1.92–1.96 Å, 1 Sr at 2.54 Å, 3 La at 2.70–2.93 Å
O ×1 at 0.4722 0.7342 0.7690; neighbours 2 Mn at 1.92–1.99 Å, 3 La at 2.47–3.01 Å, 1 Sr at 2.79 Å
O ×1 at 0.3662 0.5718 0.1599; neighbours 2 Mn at 1.92–2.00 Å, 3 La at 2.47–2.74 Å, 1 Sr at 3.03 Å
O ×1 at 0.3054 0.8217 0.5628; neighbours 1 Mn at 1.93 Å, 1 Fe at 1.98 Å, 3 La at 2.49–2.75 Å, 1 Sr at 3.03 Å
O ×1 at 0.0921 0.9763 0.8394; neighbours 2 Mn at 1.90–1.96 Å, 2 La at 2.46–3.00 Å, 2 Sr at 2.73 Å
O ×1 at 0.0582 0.9347 0.3688; neighbours 1 Mn at 1.94 Å, 1 Fe at 1.99 Å, 3 La at 2.45–3.09 Å, 1 Sr at 2.82 Å
O ×1 at 0.9669 0.7623 0.7598; neighbours 2 Mn at 1.91–1.97 Å, 1 Sr at 2.55 Å, 3 La at 2.72–2.94 Å
O ×1 at 0.5646 0.9718 0.3540; neighbours 1 Mn at 1.91 Å, 1 Fe at 1.97 Å, 1 Sr at 2.51 Å, 3 La at 2.69–2.99 Å
Volume 577.0 Å³ per formula unit, formation energy -3287 kcal/mol

---

### Sr3La7Mn7Fe3O30
Space group P1 (No. 1), 50 atoms in the conventional cell
Cell: a = 5.444 Å, b = 7.733 Å, c = 14.508 Å, α = 105.23 °, β = 100.64 °, γ = 90.76 °
Sr ×1 at 0.4966 0.7481 0.9964; neighbours 12 O at 2.52–3.11 Å
Sr ×1 at 0.8987 0.1493 0.7994; neighbours 12 O at 2.54–3.01 Å
Sr ×1 at 0.3022 0.5515 0.6040; neighbours 12 O at 2.51–3.07 Å
La ×1 at 0.4965 0.2477 0.9949; neighbours 12 O at 2.46–3.07 Å
La ×1 at 0.6996 0.9497 0.4019; neighbours 12 O at 2.43–3.08 Å
La ×1 at 0.8995 0.6492 0.7995; neighbours 12 O at 2.48–3.02 Å
La ×1 at 0.0989 0.3481 0.1975; neighbours 12 O at 2.44–3.07 Å
La ×1 at 0.3009 0.0523 0.6057; neighbours 12 O at 2.47–3.17 Å
La ×1 at 0.7018 0.4499 0.4035; neighbours 12 O at 2.43–3.13 Å
La ×1 at 0.0961 0.8464 0.1954; neighbours 12 O at 2.43–3.12 Å
Mn ×1 at 0.9991 0.9971 0.9987; neighbours 6 O at 1.89–1.97 Å
Mn ×1 at 0.3986 0.4007 0.8001; neighbours 6 O at 1.94–1.98 Å
Mn ×1 at 0.7987 0.8012 0.6009; neighbours 6 O at 1.90–1.95 Å
Mn ×1 at 0.9964 0.5007 0.9986; neighbours 6 O at 1.90–1.97 Å
Mn ×1 at 0.1982 0.2005 0.4002; neighbours 6 O at 1.89–1.92 Å
Mn ×1 at 0.3995 0.8995 0.8002; neighbours 6 O at 1.93–1.99 Å
Mn ×1 at 0.7997 0.3001 0.6012; neighbours 6 O at 1.94–2.02 Å
Fe ×1 at 0.6008 0.5979 0.1988; neighbours 6 O at 1.96–1.99 Å
Fe ×1 at 0.2017 0.6965 0.4009; neighbours 6 O at 1.96–2.04 Å
Fe ×1 at 0.5969 0.0977 0.1976; neighbours 6 O at 1.95–2.03 Å
O ×1 at 0.2255 0.4342 0.9114; neighbours 2 Mn at 1.92–1.98 Å, 2 La at 2.46–3.00 Å, 2 Sr at 2.69–2.76 Å
O ×1 at 0.9878 0.7394 0.9799; neighbours 2 Mn at 1.93 Å, 2 La at 2.48–2.96 Å, 2 Sr at 2.73 Å
O ×1 at 0.6327 0.8312 0.7076; neighbours 2 Mn at 1.90–1.99 Å, 2 La at 2.49–2.97 Å, 2 Sr at 2.71 Å
O ×1 at 0.7184 0.4267 0.8932; neighbours 2 Mn at 1.90–1.97 Å, 2 Sr at 2.54–2.94 Å, 2 La at 2.69–2.73 Å
O ×1 at 0.6852 0.9783 0.9122; neighbours 2 Mn at 1.90–1.99 Å, 2 La at 2.46–3.02 Å, 2 Sr at 2.70–2.75 Å
O ×1 at 0.4064 0.6573 0.8127; neighbours 2 Mn at 1.93–1.94 Å, 2 Sr at 2.52–2.86 Å, 2 La at 2.73 Å
O ×1 at 0.3906 0.1412 0.7853; neighbours 2 Mn at 1.94–1.96 Å, 2 La at 2.47–2.88 Å, 2 Sr at 2.72 Å
O ×1 at 0.0255 0.2165 0.5046; neighbours 2 Mn at 1.90–2.02 Å, 3 La at 2.50–3.01 Å, 1 Sr at 2.86 Å
O ×1 at 0.1111 0.8283 0.6886; neighbours 2 Mn at 1.90–1.99 Å, 2 Sr at 2.51–2.96 Å, 2 La at 2.65–2.77 Å
O ×1 at 0.0832 0.3761 0.7089; neighbours 2 Mn at 1.94 Å, 2 La at 2.50–2.95 Å, 2 Sr at 2.70–2.73 Å
O ×1 at 0.1717 0.9647 0.8940; neighbours 2 Mn at 1.89–1.98 Å, 2 Sr at 2.54–2.93 Å, 2 La at 2.71–2.72 Å
O ×1 at 0.8085 0.0556 0.6136; neighbours 2 Mn at 1.93–1.95 Å, 1 Sr at 2.55 Å, 3 La at 2.70–2.91 Å
O ×1 at 0.7879 0.5412 0.5808; neighbours 2 Mn at 1.95 Å, 2 La at 2.43–3.00 Å, 2 Sr at 2.73–2.75 Å
O ×1 at 0.4386 0.6255 0.3129; neighbours 2 Fe at 1.96–1.98 Å, 4 La at 2.43–3.12 Å
O ×1 at 0.5130 0.2158 0.4871; neighbours 2 Mn at 1.91–2.01 Å, 3 La at 2.45–2.78 Å, 1 Sr at 3.07 Å
O ×1 at 0.4832 0.7885 0.5113; neighbours 1 Mn at 1.94 Å, 1 Fe at 1.97 Å, 3 La at 2.47–3.06 Å, 1 Sr at 2.81 Å
O ×1 at 0.5753 0.3606 0.6928; neighbours 2 Mn at 1.94 Å, 2 Sr at 2.53–2.93 Å, 2 La at 2.67–2.75 Å
O ×1 at 0.2096 0.4519 0.4211; neighbours 1 Mn at 1.89 Å, 1 Fe at 1.99 Å, 1 Sr at 2.51 Å, 3 La at 2.73–3.07 Å
O ×1 at 0.1862 0.9433 0.3748; neighbours 1 Mn at 1.92 Å, 1 Fe at 2.04 Å, 4 La at 2.46–3.17 Å
O ×1 at 0.8394 0.0334 0.1106; neighbours 1 Mn at 1.94 Å, 1 Fe at 1.97 Å, 3 La at 2.43–3.07 Å, 1 Sr at 2.82 Å
O ×1 at 0.9262 0.6148 0.2889; neighbours 2 Fe at 1.96–1.98 Å, 4 La at 2.44–3.08 Å
O ×1 at 0.8839 0.1857 0.3127; neighbours 1 Mn at 1.92 Å, 1 Fe at 2.03 Å, 4 La at 2.45–3.09 Å
O ×1 at 0.9615 0.7690 0.4897; neighbours 1 Mn at 1.94 Å, 1 Fe at 1.99 Å, 3 La at 2.43–2.80 Å, 1 Sr at 3.07 Å
O ×1 at 0.6102 0.8612 0.2228; neighbours 2 Fe at 1.96–1.97 Å, 3 La at 2.46–2.75 Å, 1 Sr at 3.11 Å
O ×1 at 0.5861 0.3358 0.1755; neighbours 2 Fe at 1.95 Å, 4 La at 2.48–3.13 Å
O ×1 at 0.3075 0.0219 0.0910; neighbours 1 Mn at 1.92 Å, 1 Fe at 1.95 Å, 1 Sr at 2.55 Å, 3 La at 2.67–2.95 Å
O ×1 at 0.2679 0.5755 0.1104; neighbours 1 Mn at 1.94 Å, 1 Fe at 1.99 Å, 3 La at 2.43–3.07 Å, 1 Sr at 2.82 Å
O ×1 at 0.3672 0.1775 0.2934; neighbours 1 Mn at 1.92 Å, 1 Fe at 2.02 Å, 4 La at 2.46–3.06 Å
O ×1 at 0.0097 0.2588 0.0188; neighbours 2 Mn at 1.97 Å, 3 La at 2.45–2.75 Å, 1 Sr at 3.01 Å
O ×1 at 0.7779 0.5649 0.0888; neighbours 1 Mn at 1.90 Å, 1 Fe at 1.97 Å, 1 Sr at 2.54 Å, 3 La at 2.70–2.97 Å
Volume 577.9 Å³ per formula unit, formation energy -3267 kcal/mol

---

### ZnLaMnFeO6
Space group Cm (No. 8), 20 atoms in the conventional cell
Cell: a = 9.099 Å, b = 5.436 Å, c = 5.248 Å, β = 124.83 °
La ×2 at 0.7491 0.0000 0.7411; neighbours 12 O at 2.28–2.97 Å
Mn ×2 at 0.9992 0.0000 0.4985; neighbours 6 O at 1.85–1.97 Å
Zn ×2 at 0.2495 0.0000 0.2812; neighbours 5 O at 2.06–2.18 Å
Fe ×2 at 0.4973 0.0000 1.0000; neighbours 6 O at 1.98–2.02 Å
O ×2 at 0.2434 0.0000 0.8824; neighbours 1 Mn at 1.97 Å, 1 Fe at 2.02 Å, 1 Zn at 2.06 Å, 2 La at 2.83 Å
O ×4 at 0.5574 0.2743 0.2919; neighbours 1 Mn at 1.90 Å, 1 Fe at 1.98 Å, 1 Zn at 2.16 Å, 2 La at 2.48–2.91 Å
O ×4 at 0.4449 0.7657 0.6647; neighbours 1 Mn at 1.89 Å, 1 Fe at 2.00 Å, 1 Zn at 2.18 Å, 2 La at 2.50–2.86 Å
O ×2 at 0.7570 0.0000 0.1836; neighbours 1 Mn at 1.85 Å, 1 Fe at 1.98 Å, 2 La at 2.28–2.97 Å
Volume 106.5 Å³ per formula unit, formation energy -524 kcal/mol

---

### La2Mn3FeSi4
Space group P-4m2 (No. 115), 10 atoms in the conventional cell
Cell: a = 4.077 Å, c = 10.501 Å
La ×2 at 0.5000 0.0000 0.2548; neighbours 9 Si at 3.15–3.86 Å, 2 Fe at 3.28 Å, 6 Mn at 3.28–3.36 Å, 4 La at 4.08 Å
Mn ×1 at 0.0000 0.0000 0.0000; neighbours 4 Si at 2.48 Å, 4 Mn at 2.88 Å, 4 La at 3.36 Å
Mn ×1 at 0.0000 0.0000 0.5000; neighbours 4 Si at 2.41 Å, 4 Fe at 2.88 Å, 4 La at 3.28 Å
Mn ×1 at 0.5000 0.5000 0.0000; neighbours 4 Si at 2.48 Å, 4 Mn at 2.88 Å, 4 La at 3.36 Å
Fe ×1 at 0.5000 0.5000 0.5000; neighbours 4 Si at 2.41 Å, 4 Mn at 2.88 Å, 4 La at 3.28 Å
Si ×2 at 0.0000 0.5000 0.3780; neighbours 2 Fe at 2.41 Å, 2 Mn at 2.41 Å, 1 Si at 2.56 Å, 5 La at 3.16–3.86 Å
Si ×2 at 0.5000 0.0000 0.8663; neighbours 4 Mn at 2.48 Å, 1 Si at 2.56 Å, 4 La at 3.15 Å
Volume 174.5 Å³ per formula unit, formation energy -134 kcal/mol

* * *

Crystal structure (±3 kJ/mol per atom)

### La2FeP2O
Space group P-3m1 (No. 164), 6 atoms in the conventional cell
Cell: a = 3.787 Å, c = 8.286 Å
La ×2 at 0.6667 0.3333 0.1831; neighbours 3 O at 2.66 Å, 4 P at 2.83–3.45 Å, 3 Fe at 3.42 Å
Fe ×1 at 0.0000 0.0000 0.5000; neighbours 6 P at 2.34 Å, 6 La at 3.42 Å
P ×2 at 0.6667 0.3333 0.5996; neighbours 3 Fe at 2.34 Å, 4 La at 2.83–3.45 Å
O ×1 at 0.0000 0.0000 0.0000; neighbours 6 La at 2.66 Å
Volume 102.9 Å³ per formula unit, formation energy -955 kJ/mol
Same arrangement of atoms: Ce2RuP2O